Relaxed crystal structures (computed, ±0.07 eV/atom)

### Mg2Si
Space group C2 (No. 5), 24 atoms in the conventional cell
Cell: a = 15.180 Å, b = 5.353 Å, c = 6.124 Å, β = 103.22 °
Mg ×4 at 0.0316 0.2376 0.7729; neighbours 4 Si at 2.76–2.84 Å, 7 Mg at 3.03–3.51 Å
Mg ×4 at 0.7970 0.0084 0.4094; neighbours 3 Si at 2.70–2.72 Å, 9 Mg at 3.10–3.40 Å
Mg ×4 at 0.5914 0.2514 0.1628; neighbours 4 Si at 2.72–2.96 Å, 8 Mg at 3.02–3.51 Å
Mg ×4 at 0.7135 0.9975 0.8674; neighbours 3 Si at 2.65–2.79 Å, 9 Mg at 3.03–3.33 Å
Si ×4 at 0.9402 0.7444 0.3317; neighbours 1 Si at 2.42 Å, 6 Mg at 2.72–2.96 Å
Si ×4 at 0.8530 0.2579 0.7993; neighbours 8 Mg at 2.65–2.83 Å
Volume 60.6 Å³ per formula unit, formation energy -0.017 eV/atom

---

### Sr3NiLa9Mn11O36
Space group P1 (No. 1), 60 atoms in the conventional cell
Cell: a = 5.495 Å, b = 9.422 Å, c = 13.337 Å, α = 90.00 °, β = 89.99 °, γ = 89.98 °
Sr ×1 at 0.9994 0.8363 0.5853; neighbours 12 O at 2.51–2.98 Å
Sr ×1 at 0.4975 0.3317 0.5795; neighbours 12 O at 2.51–3.02 Å
Sr ×1 at 0.4971 0.9968 0.2484; neighbours 12 O at 2.50–3.00 Å
La ×1 at 0.9957 0.1752 0.9205; neighbours 12 O at 2.43–3.07 Å
La ×1 at 0.9988 0.5010 0.2534; neighbours 12 O at 2.44–3.06 Å
La ×1 at 0.5035 0.0038 0.7493; neighbours 12 O at 2.44–3.06 Å
La ×1 at 0.5031 0.6725 0.4226; neighbours 12 O at 2.46–3.05 Å
La ×1 at 0.5017 0.3378 0.0877; neighbours 12 O at 2.43–3.08 Å
La ×1 at 0.4992 0.6602 0.9139; neighbours 12 O at 2.42–3.08 Å
La ×1 at 0.0043 0.4980 0.7434; neighbours 12 O at 2.44–3.08 Å
La ×1 at 0.0041 0.1602 0.4156; neighbours 12 O at 2.45–3.04 Å
La ×1 at 0.0069 0.8267 0.0804; neighbours 12 O at 2.43–3.06 Å
Mn ×1 at 0.0008 0.1670 0.6657; neighbours 6 O at 1.93–2.00 Å
Mn ×1 at 0.0004 0.8339 0.3332; neighbours 6 O at 1.94–1.99 Å
Mn ×1 at 0.9999 0.8344 0.8337; neighbours 6 O at 1.90–1.96 Å
Mn ×1 at 0.9994 0.4999 0.5000; neighbours 6 O at 1.93–1.96 Å
Mn ×1 at 0.0007 0.1647 0.1668; neighbours 6 O at 1.91–1.97 Å
Mn ×1 at 0.4960 0.3340 0.8326; neighbours 6 O at 1.89–1.94 Å
Mn ×1 at 0.5026 0.6662 0.1670; neighbours 6 O at 1.89–1.94 Å
Mn ×1 at 0.5014 0.0006 0.5002; neighbours 6 O at 1.94–1.96 Å
Mn ×1 at 0.5004 0.9998 0.0005; neighbours 6 O at 1.94–2.00 Å
Mn ×1 at 0.5008 0.6678 0.6662; neighbours 6 O at 1.93–1.97 Å
Mn ×1 at 0.4988 0.3319 0.3343; neighbours 6 O at 1.93–1.97 Å
Ni ×1 at 0.9993 0.5000 0.0000; neighbours 6 O at 2.01–2.02 Å
O ×1 at 0.9392 0.6758 0.9183; neighbours 1 Mn at 1.90 Å, 1 Ni at 2.01 Å, 4 La at 2.42–3.08 Å
O ×1 at 0.9541 0.3355 0.5843; neighbours 2 Mn at 1.93 Å, 2 Sr at 2.51–2.99 Å, 2 La at 2.63–2.80 Å
O ×1 at 0.9520 0.0010 0.2493; neighbours 2 Mn at 1.91–1.95 Å, 2 Sr at 2.50–3.00 Å, 2 La at 2.69–2.80 Å
O ×1 at 0.7227 0.3981 0.9306; neighbours 1 Mn at 1.90 Å, 1 Ni at 2.02 Å, 4 La at 2.49–3.08 Å
O ×1 at 0.7400 0.0712 0.5971; neighbours 2 Mn at 1.93–1.96 Å, 2 La at 2.49–2.94 Å, 2 Sr at 2.64–2.80 Å
O ×1 at 0.7341 0.7286 0.2645; neighbours 2 Mn at 1.91–1.99 Å, 3 La at 2.52–3.02 Å, 1 Sr at 2.85 Å
O ×1 at 0.7350 0.7741 0.7487; neighbours 2 Mn at 1.93–1.97 Å, 3 La at 2.51–2.99 Å, 1 Sr at 2.68 Å
O ×1 at 0.7398 0.4428 0.4081; neighbours 2 Mn at 1.95 Å, 3 La at 2.53–3.03 Å, 1 Sr at 2.85 Å
O ×1 at 0.7363 0.1102 0.0751; neighbours 2 Mn at 1.94–1.97 Å, 3 La at 2.51–3.06 Å, 1 Sr at 2.87 Å
O ×1 at 0.7571 0.2348 0.7666; neighbours 2 Mn at 1.93–2.00 Å, 3 La at 2.50–2.84 Å, 1 Sr at 3.02 Å
O ×1 at 0.7576 0.5662 0.1027; neighbours 1 Mn at 1.89 Å, 1 Ni at 2.01 Å, 4 La at 2.48–3.02 Å
O ×1 at 0.7566 0.9017 0.4275; neighbours 2 Mn at 1.94 Å, 2 Sr at 2.57–2.92 Å, 2 La at 2.57–2.79 Å
O ×1 at 0.7647 0.9460 0.9101; neighbours 2 Mn at 1.95 Å, 4 La at 2.51–3.06 Å
O ×1 at 0.7571 0.6031 0.5766; neighbours 2 Mn at 1.94 Å, 2 La at 2.57–2.79 Å, 2 Sr at 2.57–2.93 Å
O ×1 at 0.7600 0.2748 0.2429; neighbours 2 Mn at 1.96 Å, 3 La at 2.51–2.88 Å, 1 Sr at 2.99 Å
O ×1 at 0.5604 0.5022 0.7536; neighbours 2 Mn at 1.94–1.97 Å, 3 La at 2.44–3.06 Å, 1 Sr at 2.85 Å
O ×1 at 0.5577 0.1675 0.4168; neighbours 2 Mn at 1.93–1.95 Å, 2 La at 2.45–3.04 Å, 2 Sr at 2.68–2.78 Å
O ×1 at 0.5642 0.8275 0.0833; neighbours 2 Mn at 1.92–1.99 Å, 3 La at 2.43–3.06 Å, 1 Sr at 2.74 Å
O ×1 at 0.4380 0.1686 0.9129; neighbours 2 Mn at 1.92–2.00 Å, 4 La at 2.43–3.07 Å
O ×1 at 0.4566 0.8340 0.5843; neighbours 2 Mn at 1.93–1.94 Å, 2 Sr at 2.51–2.98 Å, 2 La at 2.65–2.73 Å
O ×1 at 0.4418 0.4989 0.2484; neighbours 2 Mn at 1.94–1.97 Å, 4 La at 2.44–3.06 Å
O ×1 at 0.2394 0.7249 0.7593; neighbours 2 Mn at 1.94–1.97 Å, 3 La at 2.51–3.00 Å, 1 Sr at 2.87 Å
O ×1 at 0.2318 0.3937 0.4194; neighbours 2 Mn at 1.94 Å, 3 La at 2.53–3.02 Å, 1 Sr at 2.65 Å
O ×1 at 0.2312 0.0578 0.0849; neighbours 2 Mn at 1.94–1.95 Å, 3 La at 2.50–3.03 Å, 1 Sr at 2.69 Å
O ×1 at 0.2395 0.4330 0.8968; neighbours 1 Mn at 1.89 Å, 1 Ni at 2.01 Å, 4 La at 2.50–3.06 Å
O ×1 at 0.2399 0.0960 0.5708; neighbours 2 Mn at 1.94 Å, 2 La at 2.52–2.92 Å, 2 Sr at 2.64–2.79 Å
O ×1 at 0.2360 0.7589 0.2333; neighbours 2 Mn at 1.92–1.99 Å, 3 La at 2.48–3.03 Å, 1 Sr at 2.67 Å
O ×1 at 0.2662 0.8897 0.9233; neighbours 2 Mn at 1.95 Å, 4 La at 2.52–3.07 Å
O ×1 at 0.2549 0.5657 0.5887; neighbours 2 Mn at 1.94–1.95 Å, 2 La at 2.56–2.79 Å, 2 Sr at 2.58–2.91 Å
O ×1 at 0.2546 0.2305 0.2565; neighbours 2 Mn at 1.94 Å, 1 Sr at 2.58 Å, 3 La at 2.61–2.91 Å
O ×1 at 0.2591 0.2673 0.7391; neighbours 2 Mn at 1.91–1.97 Å, 1 Sr at 2.57 Å, 3 La at 2.59–2.95 Å
O ×1 at 0.2753 0.6002 0.0702; neighbours 1 Mn at 1.90 Å, 1 Ni at 2.02 Å, 4 La at 2.49–3.02 Å
O ×1 at 0.2577 0.9298 0.4061; neighbours 2 Mn at 1.94 Å, 2 Sr at 2.56–2.91 Å, 2 La at 2.58–2.78 Å
O ×1 at 0.0599 0.0010 0.7545; neighbours 2 Mn at 1.92–1.99 Å, 3 La at 2.44–3.06 Å, 1 Sr at 2.76 Å
O ×1 at 0.0567 0.6626 0.4119; neighbours 2 Mn at 1.95 Å, 3 La at 2.46–3.05 Å, 1 Sr at 2.85 Å
O ×1 at 0.0609 0.3262 0.0835; neighbours 1 Mn at 1.91 Å, 1 Ni at 2.01 Å, 4 La at 2.43–3.08 Å
Volume 690.5 Å³ per formula unit, formation energy -2.874 eV/atom

---

### Er2CrS4
Space group Pca2_1 (No. 29), 56 atoms in the conventional cell
Cell: a = 12.498 Å, b = 7.449 Å, c = 12.419 Å
Er ×4 at 0.1091 0.6121 0.6151; neighbours 6 S at 2.64–2.75 Å
Er ×4 at 0.8716 0.8865 0.7533; neighbours 6 S at 2.63–2.73 Å
Er ×4 at 0.6357 0.1373 0.9239; neighbours 7 S at 2.69–2.99 Å
Er ×4 at 0.6344 0.6369 0.9186; neighbours 7 S at 2.69–2.92 Å
Cr ×4 at 0.8746 0.3840 0.7513; neighbours 6 S at 2.43–2.84 Å
Cr ×4 at 0.1090 0.1145 0.6210; neighbours 6 S at 2.43–2.92 Å
S ×4 at 0.7907 0.3885 0.9279; neighbours 1 Cr at 2.43 Å, 3 Er at 2.64–2.69 Å
S ×4 at 0.0276 0.1135 0.7990; neighbours 2 Cr at 2.43–2.84 Å, 3 Er at 2.64–2.78 Å
S ×4 at 0.7238 0.6488 0.7013; neighbours 2 Cr at 2.48–2.80 Å, 3 Er at 2.64–2.92 Å
S ×4 at 0.7399 0.1518 0.7076; neighbours 2 Cr at 2.47–2.79 Å, 3 Er at 2.63–2.99 Å
S ×4 at 0.0092 0.6167 0.8071; neighbours 1 Cr at 2.51 Å, 4 Er at 2.69–2.82 Å
S ×4 at 0.5513 0.3858 0.0671; neighbours 2 Cr at 2.47–2.92 Å, 3 Er at 2.69–2.83 Å
S ×4 at 0.7113 0.8855 0.4512; neighbours 1 Cr at 2.47 Å, 3 Er at 2.67–2.70 Å
S ×4 at 0.5283 0.8847 0.0598; neighbours 1 Cr at 2.54 Å, 4 Er at 2.71–2.87 Å
Volume 144.5 Å³ per formula unit, formation energy -1.923 eV/atom

---

### PuIr3B2
Space group P6/mmm (No. 191), 6 atoms in the conventional cell
Cell: a = 5.492 Å, c = 3.059 Å
Pu ×1 at 0.0000 0.0000 0.5000; neighbours 2 Pu at 3.06 Å, 12 Ir at 3.14 Å, 6 B at 3.17 Å
B ×2 at 0.3333 0.6667 0.5000; neighbours 6 Ir at 2.20 Å, 3 Pu at 3.17 Å
Ir ×3 at 0.0000 0.5000 0.0000; neighbours 4 B at 2.20 Å, 6 Ir at 2.75–3.06 Å, 4 Pu at 3.14 Å
Volume 79.9 Å³ per formula unit, formation energy -0.561 eV/atom

---

### Lu2B4O9
Space group P-1 (No. 2), 30 atoms in the conventional cell
Cell: a = 6.052 Å, b = 6.297 Å, c = 7.385 Å, α = 102.87 °, β = 97.42 °, γ = 102.36 °
Lu ×2 at 0.1122 0.3240 0.6403; neighbours 9 O at 2.25–2.57 Å
Lu ×2 at 0.4502 0.9099 0.7116; neighbours 10 O at 2.21–2.58 Å
B ×2 at 0.0030 0.8565 0.8082; neighbours 3 O at 1.36–1.39 Å
B ×2 at 0.2651 0.6658 0.0194; neighbours 4 O at 1.44–1.50 Å
B ×2 at 0.3750 0.6427 0.3503; neighbours 4 O at 1.46–1.54 Å
B ×2 at 0.3393 0.3140 0.0713; neighbours 4 O at 1.42–1.48 Å
O ×2 at 0.0696 0.9577 0.6727; neighbours 1 B at 1.36 Å, 3 Lu at 2.33–2.53 Å
O ×2 at 0.1351 0.7141 0.8532; neighbours 2 B at 1.39–1.50 Å, 2 Lu at 2.52–2.57 Å
O ×2 at 0.2227 0.4243 0.9570; neighbours 2 B at 1.42–1.44 Å, 1 Lu at 2.25 Å
O ×2 at 0.2191 0.5929 0.4790; neighbours 1 B at 1.46 Å, 3 Lu at 2.30–2.36 Å
O ×2 at 0.2334 0.7371 0.2138; neighbours 2 B at 1.46–1.54 Å, 2 Lu at 2.47–2.50 Å
O ×2 at 0.1908 0.1246 0.1211; neighbours 2 B at 1.36–1.48 Å, 1 Lu at 2.43 Å
O ×2 at 0.4163 0.1802 0.5516; neighbours 1 B at 1.47 Å, 3 Lu at 2.21–2.32 Å
O ×2 at 0.4967 0.2056 0.9753; neighbours 2 B at 1.45–1.49 Å, 2 Lu at 2.32–2.58 Å
O ×2 at 0.5348 0.5392 0.7482; neighbours 2 B at 1.45 Å, 2 Lu at 2.55 Å
Volume 131.7 Å³ per formula unit, formation energy -3.202 eV/atom

---

### NaAsSe2
Space group Pbca (No. 61), 64 atoms in the conventional cell
Cell: a = 5.793 Å, b = 24.049 Å, c = 11.796 Å
Na ×8 at 0.7210 0.2506 0.6241; neighbours 6 Se at 2.91–3.07 Å
Na ×8 at 0.2412 0.5000 0.8753; neighbours 6 Se at 2.92–3.08 Å
As ×8 at 0.2864 0.3893 0.1438; neighbours 3 Se at 2.32–2.47 Å
As ×8 at 0.7550 0.8602 0.8562; neighbours 3 Se at 2.32–2.47 Å
Se ×8 at 0.2066 0.3733 0.3453; neighbours 2 As at 2.45–2.47 Å, 2 Na at 3.00–3.08 Å
Se ×8 at 0.2586 0.0148 0.6255; neighbours 1 As at 2.32 Å, 4 Na at 2.92–2.97 Å
Se ×8 at 0.7206 0.2358 0.3740; neighbours 1 As at 2.32 Å, 4 Na at 2.91–2.97 Å
Se ×8 at 0.6647 0.3767 0.6549; neighbours 2 As at 2.45 Å, 2 Na at 3.02–3.07 Å
Volume 102.7 Å³ per formula unit, formation energy -0.637 eV/atom

* * *

Relaxed crystal structures (±5 kJ/mol per atom)

MgCd2Ti2O6
Space group R-3 (No. 148), 33 atoms in the conventional cell
Cell: a = 5.114 Å, c = 24.028 Å
Mg ×3 at 0.6667 0.3333 0.3333
Ti ×6 at 0.3333 0.6667 0.3473
Cd ×6 at 0.3333 0.6667 0.2206
O ×18 at 0.0251 0.3469 0.2901
Volume 181.4 Å³ per formula unit, formation energy -2690 kJ/mol

---

AgInGeSe4
Space group I-4 (No. 82), 14 atoms in the conventional cell
Cell: a = 5.733 Å, c = 10.826 Å
In ×2 at 0.5000 0.0000 0.7500
Ag ×2 at 0.0000 0.0000 0.5000
Ge ×2 at 0.5000 0.5000 0.5000
Se ×8 at 0.6999 0.2424 0.3665
Volume 177.9 Å³ per formula unit, formation energy -309 kJ/mol

---

CaMg14Al
Space group Amm2 (No. 38), 32 atoms in the conventional cell
Cell: a = 10.361 Å, b = 6.384 Å, c = 11.222 Å
Ca ×2 at 0.5000 0.0000 0.6709
Mg ×2 at 0.0000 0.5000 0.6689
Mg ×2 at 0.0000 0.0000 0.6665
Mg ×4 at 0.5000 0.7428 0.4217
Mg ×4 at 0.0000 0.7542 0.4168
Mg ×8 at 0.2463 0.7469 0.5822
Mg ×4 at 0.2618 0.0000 0.3300
Mg ×4 at 0.2414 0.5000 0.3352
Al ×2 at 0.5000 0.5000 0.6593
Volume 371.2 Å³ per formula unit, formation energy 10 kJ/mol

---

Na2Ti9O19
Space group P1 (No. 1), 30 atoms in the conventional cell
Cell: a = 3.780 Å, b = 6.353 Å, c = 15.359 Å, α = 95.55 °, β = 97.05 °, γ = 107.29 °
Na ×1 at 0.5168 0.9962 0.9995
Na ×1 at 0.7919 0.0783 0.4951
Ti ×1 at 0.5275 0.7218 0.2960
Ti ×1 at 0.9424 0.7288 0.1190
Ti ×1 at 0.8069 0.8708 0.7023
Ti ×1 at 0.7844 0.6569 0.8736
Ti ×1 at 0.4741 0.5097 0.5010
Ti ×1 at 0.2495 0.3355 0.1264
Ti ×1 at 0.2307 0.1247 0.2995
Ti ×1 at 0.0921 0.2646 0.8812
Ti ×1 at 0.5066 0.2710 0.7027
O ×1 at 0.8911 0.7409 0.0036
O ×1 at 0.3507 0.9512 0.7109
O ×1 at 0.0367 0.7696 0.2669
O ×1 at 0.9190 0.9459 0.8537
O ×1 at 0.4299 0.6834 0.1394
O ×1 at 0.7022 0.7799 0.5890
O ×1 at 0.5741 0.7095 0.4083
O ×1 at 0.7763 0.3980 0.1173
O ×1 at 0.3474 0.4029 0.2553
O ×1 at 0.0148 0.4890 0.5008
O ×1 at 0.1435 0.2524 0.9964
O ×1 at 0.6871 0.5905 0.7449
O ×1 at 0.2582 0.5954 0.8828
O ×1 at 0.4570 0.2858 0.5907
O ×1 at 0.3344 0.2211 0.4119
O ×1 at 0.6051 0.3105 0.8611
O ×1 at 0.1154 0.0476 0.1464
O ×1 at 0.9980 0.2245 0.7323
O ×1 at 0.6861 0.0436 0.2919
Volume 346.0 Å³ per formula unit, formation energy -9169 kJ/mol

---

Ag7TaS6
Space group P1 (No. 1), 14 atoms in the conventional cell
Cell: a = 7.304 Å, b = 7.307 Å, c = 7.319 Å, α = 63.03 °, β = 60.90 °, γ = 60.74 °
Ta ×1 at 0.4866 0.4953 0.5176
Ag ×1 at 0.2614 0.6358 0.0642
Ag ×1 at 0.0371 0.4066 0.0314
Ag ×1 at 0.7273 0.2093 0.8526
Ag ×1 at 0.7291 0.8296 0.2157
Ag ×1 at 0.2454 0.0434 0.6600
Ag ×1 at 0.9967 0.0555 0.4228
Ag ×1 at 0.9924 0.4627 0.4761
S ×1 at 0.9989 0.0227 0.0491
S ×1 at 0.3064 0.2196 0.2454
S ×1 at 0.1066 0.6367 0.6344
S ×1 at 0.5863 0.1233 0.6543
S ×1 at 0.6053 0.6086 0.1453
S ×1 at 0.5887 0.6449 0.6592
Volume 285.6 Å³ per formula unit, formation energy -436 kJ/mol

---

CS14
Space group R-3m (No. 166), 45 atoms in the conventional cell
Cell: a = 10.600 Å, c = 11.487 Å
C ×3 at 0.0000 0.0000 0.5000
S ×18 at 0.7949 0.5898 0.4338
S ×18 at 0.9759 0.3333 0.3333
S ×6 at 0.0000 0.0000 0.3646
Volume 372.6 Å³ per formula unit, formation energy 81 kJ/mol

---

Tb2Ni7
Space group P6_3/mmc (No. 194), 36 atoms in the conventional cell
Cell: a = 4.922 Å, c = 24.056 Å
Tb ×4 at 0.6667 0.3333 0.9704
Tb ×4 at 0.6667 0.3333 0.8258
Ni ×2 at 0.0000 0.0000 0.0000
Ni ×6 at 0.1668 0.3335 0.7500
Ni ×12 at 0.1670 0.3341 0.9144
Ni ×4 at 0.0000 0.0000 0.8324
Ni ×4 at 0.6667 0.3333 0.1674
Volume 126.2 Å³ per formula unit, formation energy -321 kJ/mol

---

Sr2Al3HSi3O13
Space group Pnma (No. 62), 88 atoms in the conventional cell
Cell: a = 16.328 Å, b = 5.571 Å, c = 10.209 Å
Sr ×4 at 0.4571 0.7500 0.3894
Sr ×4 at 0.3682 0.7500 0.0583
Al ×8 at 0.7465 0.9957 0.6905
Al ×4 at 0.6104 0.2500 0.2968
Si ×4 at 0.1634 0.7500 0.0693
Si ×4 at 0.4130 0.2500 0.8925
Si ×4 at 0.9126 0.2500 0.2845
H ×4 at 0.2703 0.7500 0.5171
O ×4 at 0.7321 0.7500 0.3118
O ×4 at 0.7286 0.2500 0.5782
O ×4 at 0.4136 0.2500 0.0543
O ×4 at 0.0008 0.2500 0.2166
O ×4 at 0.9972 0.7500 0.3393
O ×4 at 0.2747 0.2500 0.4402
O ×8 at 0.6379 0.9865 0.7413
O ×4 at 0.2225 0.2500 0.2015
O ×8 at 0.6354 0.5020 0.1500
O ×8 at 0.6052 0.5136 0.4222
Volume 232.2 Å³ per formula unit, formation energy -6963 kJ/mol